Relaxed crystal structures (calculated, from a machine-learned potential, ±0.03 eV per atom)

NiPO4F
Space group P-1 (No. 2), 14 atoms in the conventional cell
Cell: a = 4.920 Å, b = 5.012 Å, c = 6.841 Å, α = 106.93 °, β = 108.88 °, γ = 98.28 °
Ni ×1 at 0.0000 0.0000 0.0000; neighbours 2 F at 1.83 Å, 4 O at 1.84 Å
Ni ×1 at 0.0000 0.0000 0.5000; neighbours 2 F at 1.85 Å, 4 O at 1.86 Å
P ×2 at 0.3177 0.6470 0.7641; neighbours 4 O at 1.53 Å
O ×2 at 0.9070 0.3385 0.1232; neighbours 1 P at 1.54 Å, 1 Ni at 1.85 Å
O ×2 at 0.3691 0.2164 0.0523; neighbours 1 P at 1.54 Å, 1 Ni at 1.84 Å
O ×2 at 0.7462 0.2246 0.4181; neighbours 1 P at 1.53 Å, 1 Ni at 1.86 Å
O ×2 at 0.6824 0.6717 0.3332; neighbours 1 P at 1.54 Å, 1 Ni at 1.86 Å
F ×2 at 0.1316 0.9600 0.2706; neighbours 2 Ni at 1.83–1.85 Å
Volume 73.7 Å³ per formula unit, formation energy -11.15 eV per formula unit

ZnMnBiO5
Space group P2_1/c (No. 14), 32 atoms in the conventional cell
Cell: a = 5.224 Å, b = 11.583 Å, c = 7.748 Å, β = 112.99 °
Mn ×4 at 0.3096 0.6492 0.0261; neighbours 4 O at 1.68–1.72 Å
Zn ×4 at 0.9434 0.9158 0.8250; neighbours 6 O at 2.00–2.20 Å
Bi ×4 at 0.4273 0.0995 0.8198; neighbours 6 O at 2.16–2.68 Å
O ×4 at 0.7641 0.0773 0.6764; neighbours 1 Mn at 1.68 Å, 1 Zn at 2.20 Å, 1 Bi at 2.43 Å
O ×4 at 0.2081 0.9272 0.6748; neighbours 1 Mn at 1.69 Å, 1 Zn at 2.13 Å, 1 Bi at 2.36 Å
O ×4 at 0.3442 0.1779 0.3750; neighbours 1 Mn at 1.70 Å, 1 Zn at 2.00 Å, 1 Bi at 2.68 Å
O ×4 at 0.7348 0.5246 0.4817; neighbours 2 Zn at 2.04–2.17 Å, 2 Bi at 2.16–2.20 Å
O ×4 at 0.8113 0.2886 0.5037; neighbours 1 Mn at 1.72 Å, 1 Zn at 2.06 Å, 1 Bi at 2.35 Å
Volume 107.9 Å³ per formula unit, formation energy -11.37 eV per formula unit